# Relaxed crystal structures (calculated, ±3 kJ/mol per atom)

CoSbP2O8
Space group P-1 (No. 2), 48 atoms in the conventional cell
Cell: a = 7.829 Å, b = 7.853 Å, c = 9.899 Å, α = 93.33 °, β = 92.22 °, γ = 104.17 °
Co ×2 at 0.6697 0.4272 0.7225; neighbours 5 O at 1.97–2.16 Å
Co ×2 at 0.8245 0.0731 0.2870; neighbours 5 O at 1.96–2.15 Å
Sb ×2 at 0.1574 0.4196 0.8049; neighbours 5 O at 2.17–2.45 Å, 1 P at 2.86 Å
Sb ×2 at 0.6469 0.8994 0.7886; neighbours 6 O at 1.92–2.03 Å, 1 P at 2.77 Å
P ×2 at 0.4267 0.6791 0.5911; neighbours 4 O at 1.49–1.61 Å, 1 Sb at 2.77 Å
P ×2 at 0.9273 0.1769 0.6109; neighbours 4 O at 1.48–1.57 Å, 1 Sb at 2.86 Å
P ×2 at 0.9382 0.7174 0.9092; neighbours 4 O at 1.51–1.59 Å
P ×2 at 0.4576 0.1846 0.9132; neighbours 4 O at 1.49–1.58 Å
O ×2 at 0.0648 0.8177 0.5384; neighbours 1 P at 1.48 Å, 1 Co at 1.96 Å
O ×2 at 0.5485 0.2958 0.5555; neighbours 1 P at 1.49 Å, 1 Co at 1.97 Å
O ×2 at 0.2761 0.5282 0.6182; neighbours 1 P at 1.50 Å, 1 Sb at 2.22 Å
O ×2 at 0.7708 0.0227 0.6414; neighbours 1 P at 1.55 Å, 1 Sb at 1.95 Å
O ×2 at 0.2935 0.0410 0.8878; neighbours 1 P at 1.49 Å, 1 Co at 1.98 Å
O ×2 at 0.7905 0.5522 0.8927; neighbours 1 P at 1.51 Å, 1 Co at 1.98 Å
O ×2 at 0.5109 0.7710 0.9299; neighbours 1 P at 1.57 Å, 1 Sb at 1.96 Å
O ×2 at 0.9993 0.2460 0.9427; neighbours 1 P at 1.52 Å, 1 Sb at 2.19 Å
O ×2 at 0.6058 0.6695 0.6724; neighbours 1 P at 1.61 Å, 1 Sb at 2.03 Å, 1 Co at 2.16 Å
O ×2 at 0.1039 0.1646 0.6832; neighbours 1 P at 1.56 Å, 1 Co at 2.11 Å, 1 Sb at 2.21 Å
O ×2 at 0.4193 0.8598 0.6725; neighbours 1 P at 1.60 Å, 1 Sb at 2.03 Å, 1 Co at 2.15 Å
O ×2 at 0.9099 0.3536 0.6848; neighbours 1 P at 1.57 Å, 1 Co at 2.14 Å, 1 Sb at 2.17 Å
O ×2 at 0.8724 0.8810 0.8594; neighbours 1 P at 1.59 Å, 1 Sb at 1.92 Å
O ×2 at 0.4583 0.3490 0.8409; neighbours 1 P at 1.51 Å, 1 Co at 2.06 Å
O ×2 at 0.0863 0.7064 0.8152; neighbours 1 P at 1.53 Å, 1 Co at 2.04 Å, 1 Sb at 2.45 Å
O ×2 at 0.6254 0.1259 0.8635; neighbours 1 P at 1.58 Å, 1 Sb at 1.93 Å
Volume 147.1 Å³ per formula unit, formation energy −2369 kJ/mol

---

CoSbP2O8
Space group P-1 (No. 2), 48 atoms in the conventional cell
Cell: a = 5.841 Å, b = 9.712 Å, c = 10.963 Å, α = 64.54 °, β = 89.97 °, γ = 89.93 °
Co ×2 at 0.2499 0.8203 0.7462; neighbours 6 O at 1.98–2.21 Å
Co ×2 at 0.2494 0.2902 0.8099; neighbours 6 O at 2.01–2.34 Å
Sb ×2 at 0.7500 0.5804 0.7280; neighbours 6 O at 1.92–2.04 Å, 1 P at 2.75 Å
Sb ×2 at 0.7490 0.1083 0.7132; neighbours 5 O at 2.01–2.43 Å
P ×2 at 0.7497 0.2151 0.9375; neighbours 4 O at 1.49–1.58 Å
P ×2 at 0.7502 0.7224 0.8976; neighbours 4 O at 1.48–1.59 Å, 1 Sb at 2.75 Å
P ×2 at 0.2499 0.6072 0.5917; neighbours 4 O at 1.47–1.61 Å
P ×2 at 0.2497 0.1384 0.5868; neighbours 4 O at 1.49–1.56 Å
O ×2 at 0.2494 0.3675 0.9540; neighbours 1 P at 1.48 Å, 1 Co at 2.02 Å
O ×2 at 0.2469 0.8549 0.9118; neighbours 1 P at 1.49 Å, 1 Co at 1.98 Å
O ×2 at 0.7497 0.3933 0.8902; neighbours 1 P at 1.58 Å, 1 Sb at 1.92 Å
O ×2 at 0.7489 0.8921 0.8574; neighbours 1 P at 1.51 Å, 1 Sb at 2.01 Å
O ×2 at 0.2516 0.2535 0.6431; neighbours 1 P at 1.49 Å, 1 Co at 2.01 Å
O ×2 at 0.2506 0.7615 0.5928; neighbours 1 P at 1.50 Å, 1 Co at 2.00 Å
O ×2 at 0.7514 0.3931 0.5426; neighbours 1 P at 1.47 Å
O ×2 at 0.7516 0.7771 0.5710; neighbours 1 P at 1.56 Å, 1 Sb at 1.95 Å
O ×2 at 0.9556 0.1720 0.8730; neighbours 1 P at 1.54 Å, 1 Co at 2.02 Å, 1 Sb at 2.42 Å
O ×2 at 0.9495 0.6775 0.8225; neighbours 1 P at 1.59 Å, 1 Sb at 2.04 Å, 1 Co at 2.17 Å
O ×2 at 0.5426 0.1718 0.8745; neighbours 1 P at 1.54 Å, 1 Co at 2.01 Å, 1 Sb at 2.43 Å
O ×2 at 0.5506 0.6772 0.8229; neighbours 1 P at 1.59 Å, 1 Sb at 2.04 Å, 1 Co at 2.17 Å
O ×2 at 0.0405 0.5089 0.6823; neighbours 1 P at 1.61 Å, 1 Sb at 1.98 Å, 1 Co at 2.32 Å
O ×2 at 0.0431 0.0276 0.6351; neighbours 1 P at 1.55 Å, 1 Sb at 2.21 Å, 1 Co at 2.21 Å
O ×2 at 0.4608 0.5092 0.6810; neighbours 1 P at 1.61 Å, 1 Sb at 1.98 Å, 1 Co at 2.34 Å
O ×2 at 0.4544 0.0260 0.6347; neighbours 1 P at 1.55 Å, 1 Co at 2.19 Å, 1 Sb at 2.22 Å
Volume 140.4 Å³ per formula unit, formation energy −2341 kJ/mol

---

CoSbP2O8
Space group P-1 (No. 2), 48 atoms in the conventional cell
Cell: a = 4.851 Å, b = 11.444 Å, c = 11.620 Å, α = 64.89 °, β = 84.58 °, γ = 84.53 °
Co ×2 at 0.0973 0.8070 0.4860; neighbours 4 O at 1.91–2.07 Å
Co ×2 at 0.8088 0.7455 0.9773; neighbours 5 O at 1.96–2.07 Å
Sb ×2 at 0.5644 0.4814 0.7258; neighbours 6 O at 1.93–2.06 Å, 1 P at 2.75 Å
Sb ×2 at 0.7254 0.9788 0.2013; neighbours 4 O at 1.95–2.37 Å
P ×2 at 0.1029 0.5686 0.8296; neighbours 4 O at 1.47–1.61 Å, 1 Sb at 2.75 Å
P ×2 at 0.1849 0.0865 0.3165; neighbours 4 O at 1.50–1.57 Å
P ×2 at 0.7318 0.1802 0.8954; neighbours 4 O at 1.51–1.58 Å
P ×2 at 0.6435 0.6602 0.4325; neighbours 4 O at 1.49–1.58 Å
O ×2 at 0.9066 0.3630 0.0873; neighbours 1 P at 1.47 Å, 1 Co at 2.07 Å
O ×2 at 0.8489 0.8264 0.6155; neighbours 1 P at 1.50 Å, 1 Co at 1.91 Å
O ×2 at 0.8086 0.5495 0.8049; neighbours 1 P at 1.54 Å, 1 Sb at 1.96 Å
O ×2 at 0.8862 0.0614 0.2937; neighbours 1 P at 1.57 Å, 1 Sb at 1.95 Å
O ×2 at 0.4217 0.1700 0.9206; neighbours 1 P at 1.51 Å, 1 Co at 2.03 Å
O ×2 at 0.3376 0.6810 0.4487; neighbours 1 P at 1.49 Å, 1 Co at 1.93 Å
O ×2 at 0.3019 0.4104 0.6575; neighbours 1 P at 1.56 Å, 1 Sb at 1.96 Å
O ×2 at 0.1390 0.9103 0.1625; neighbours 1 P at 1.52 Å, 1 Sb at 2.16 Å
O ×2 at 0.2898 0.6294 0.7025; neighbours 1 P at 1.58 Å, 1 Sb at 1.99 Å
O ×2 at 0.3489 0.1491 0.1872; neighbours 1 P at 1.54 Å, 1 Co at 1.96 Å
O ×2 at 0.2864 0.4337 0.8815; neighbours 1 P at 1.61 Å, 1 Sb at 2.06 Å, 1 Co at 2.07 Å
O ×2 at 0.3319 0.9545 0.3895; neighbours 1 P at 1.53 Å, 1 Co at 1.98 Å
O ×2 at 0.8647 0.1546 0.0201; neighbours 1 P at 1.54 Å, 1 Co at 2.05 Å, 1 Sb at 2.31 Å
O ×2 at 0.7676 0.5679 0.5641; neighbours 1 P at 1.58 Å, 1 Sb at 1.93 Å
O ×2 at 0.7934 0.3231 0.7998; neighbours 1 P at 1.58 Å, 1 Sb at 1.93 Å
O ×2 at 0.8086 0.7801 0.3807; neighbours 1 P at 1.52 Å, 1 Co at 2.07 Å, 1 Sb at 2.37 Å
Volume 145.1 Å³ per formula unit, formation energy −2386 kJ/mol

---

Co2Ti3SbP6O24
Space group R3 (No. 146), 108 atoms in the conventional cell
Cell: a = 8.668 Å, c = 20.138 Å
Ti ×3 at 0.6667 0.3333 0.6853; neighbours 6 O at 1.87–1.97 Å
Ti ×3 at 0.6667 0.3333 0.4750; neighbours 6 O at 1.88–2.01 Å
Ti ×3 at 0.6667 0.3333 0.9818; neighbours 6 O at 1.98–2.11 Å
Co ×3 at 0.6667 0.3333 0.3299; neighbours 6 O at 2.11–2.16 Å
Co ×3 at 0.6667 0.3333 0.8328; neighbours 6 O at 2.17 Å
Sb ×3 at 0.6667 0.3333 0.1757; neighbours 6 O at 2.23 Å
P ×9 at 0.9979 0.3145 0.7533; neighbours 4 O at 1.50–1.56 Å
P ×9 at 0.6281 0.9646 0.9141; neighbours 4 O at 1.53–1.54 Å
O ×9 at 0.8682 0.3477 0.0328; neighbours 1 P at 1.51 Å, 1 Ti at 1.98 Å
O ×9 at 0.1701 0.4951 0.7394; neighbours 1 P at 1.56 Å, 1 Ti at 2.01 Å, 1 Co at 2.11 Å
O ×9 at 0.9956 0.2513 0.8230; neighbours 1 P at 1.50 Å, 1 Sb at 2.23 Å
O ×9 at 0.8400 0.3502 0.7521; neighbours 1 P at 1.55 Å, 1 Ti at 1.97 Å, 1 Co at 2.17 Å
O ×9 at 0.5242 0.8589 0.8524; neighbours 1 P at 1.54 Å, 1 Ti at 1.88 Å
O ×9 at 0.8116 0.9780 0.9220; neighbours 1 P at 1.54 Å, 1 Co at 2.16 Å, 1 Sb at 2.23 Å
O ×9 at 0.6498 0.1502 0.9094; neighbours 1 P at 1.53 Å, 1 Ti at 2.11 Å, 1 Co at 2.17 Å
O ×9 at 0.6791 0.1506 0.6408; neighbours 1 P at 1.53 Å, 1 Ti at 1.87 Å
Volume 436.8 Å³ per formula unit, formation energy −8628 kJ/mol

---

Sr2CoScPO3
Space group P4/nmm (No. 129), 16 atoms in the conventional cell, origin choice 2
Cell: a = 4.001 Å, c = 15.309 Å
Sr ×2 at 0.7500 0.7500 0.8218; neighbours 4 O at 2.53 Å, 4 P at 3.27 Å
Sr ×2 at 0.7500 0.7500 0.5882; neighbours 9 O at 2.40–2.85 Å
Sc ×2 at 0.2500 0.2500 0.6986; neighbours 5 O at 1.99–2.03 Å
Co ×2 at 0.7500 0.2500 0.0000; neighbours 4 P at 2.28 Å, 4 Co at 2.83 Å
P ×2 at 0.2500 0.2500 0.9291; neighbours 4 Co at 2.28 Å, 4 Sr at 3.27 Å
O ×4 at 0.2500 0.7500 0.7208; neighbours 2 Sc at 2.03 Å, 4 Sr at 2.53–2.85 Å
O ×2 at 0.2500 0.2500 0.5689; neighbours 1 Sc at 1.99 Å, 5 Sr at 2.40–2.84 Å
Volume 122.5 Å³ per formula unit, formation energy −2067 kJ/mol

---

Co2SiP4O14
Space group C2/c (No. 15), 84 atoms in the conventional cell
Cell: a = 16.880 Å, b = 4.920 Å, c = 12.226 Å, β = 103.48 °
Co ×8 at 0.2468 0.1489 0.1299; neighbours 6 O at 1.98–2.22 Å
Si ×4 at 0.5000 0.3404 0.2500; neighbours 4 O at 1.59 Å
P ×8 at 0.3643 0.6684 0.0853; neighbours 4 O at 1.48–1.59 Å
P ×8 at 0.1248 0.6333 0.1342; neighbours 4 O at 1.48–1.59 Å
O ×8 at 0.0644 0.9683 0.8303; neighbours 1 P at 1.55 Å, 1 Si at 1.59 Å
O ×8 at 0.2048 0.0273 0.9540; neighbours 1 P at 1.50 Å, 2 Co at 2.16–2.18 Å
O ×8 at 0.3463 0.9321 0.1329; neighbours 1 P at 1.48 Å, 1 Co at 1.98 Å
O ×8 at 0.0938 0.7805 0.0163; neighbours 2 P at 1.59 Å
O ×8 at 0.0444 0.3507 0.6762; neighbours 1 P at 1.56 Å, 1 Si at 1.60 Å
O ×8 at 0.1427 0.6568 0.6184; neighbours 1 P at 1.48 Å, 1 Co at 1.98 Å
O ×8 at 0.3075 0.6965 0.7956; neighbours 1 P at 1.51 Å, 2 Co at 2.18–2.22 Å
Volume 246.9 Å³ per formula unit, formation energy −4861 kJ/mol